Relaxed crystal structure (calculated, ±0.03 eV/atom)

TlAgBr3
Space group P-1 (No. 2), 10 atoms in the conventional cell
Cell: a = 7.130 Å, b = 7.211 Å, c = 7.600 Å, α = 90.27 °, β = 116.23 °, γ = 119.17 °
Tl ×2; neighbours 7 Br at 3.26–3.65 Å
Ag ×1; neighbours 6 Br at 2.51–2.99 Å
Ag ×1; neighbours 6 Br at 2.52–2.80 Å
Br ×2; neighbours 2 Ag at 2.52–2.79 Å, 3 Tl at 3.41–3.65 Å
Br ×2; neighbours 2 Ag at 2.52–2.99 Å, 2 Tl at 3.26–3.53 Å
Br ×2; neighbours 2 Ag at 2.51–2.80 Å, 2 Tl at 3.43–3.46 Å
Volume 146.8 Å³ per formula unit, formation energy -0.489 eV/atom